Relaxed crystal structures (calculated, ±0.7 kcal/mol per atom)

### MgFe6O7F5
Space group P1 (No. 1), 19 atoms in the conventional cell
Cell: a = 5.077 Å, b = 5.098 Å, c = 8.689 Å, α = 87.26 °, β = 87.90 °, γ = 77.53 °
Mg ×1 at 0.5291 0.9529 0.3467; neighbours 3 O at 1.93–2.11 Å, 3 F at 1.95–2.26 Å
Fe ×1 at 0.9556 0.9834 0.9775; neighbours 3 O at 1.87–1.93 Å, 2 F at 1.98–2.04 Å
Fe ×1 at 0.0269 0.9774 0.6537; neighbours 3 O at 1.88–2.02 Å, 3 F at 1.94–2.06 Å
Fe ×1 at 0.0099 0.0397 0.3283; neighbours 3 O at 1.93–2.04 Å, 3 F at 2.05–2.21 Å
Fe ×1 at 0.5625 0.5992 0.8349; neighbours 4 O at 1.87–1.96 Å, 1 F at 2.23 Å
Fe ×1 at 0.4594 0.4762 0.1524; neighbours 4 O at 1.89–2.00 Å, 1 F at 1.96 Å
Fe ×1 at 0.4089 0.4408 0.5017; neighbours 4 O at 1.87–2.00 Å, 1 F at 2.05 Å
O ×1 at 0.2246 0.1606 0.4946; neighbours 3 Fe at 1.87–2.04 Å, 1 Mg at 2.11 Å
O ×1 at 0.2929 0.7236 0.9979; neighbours 3 Fe at 1.89–1.96 Å
O ×1 at 0.3146 0.6744 0.6657; neighbours 3 Fe at 1.88–1.94 Å
O ×1 at 0.2970 0.7013 0.3286; neighbours 1 Mg at 1.93 Å, 3 Fe at 1.97–2.00 Å
O ×1 at 0.7108 0.3262 0.9938; neighbours 3 Fe at 1.91–1.96 Å
O ×1 at 0.6663 0.2909 0.3320; neighbours 3 Fe at 1.93–2.00 Å, 1 Mg at 1.99 Å
O ×1 at 0.8040 0.8307 0.8198; neighbours 3 Fe at 1.87–2.02 Å
F ×1 at 0.1558 0.1581 0.8178; neighbours 2 Fe at 1.94–1.98 Å
F ×1 at 0.2517 0.1922 0.1692; neighbours 2 Fe at 1.96–2.05 Å, 1 Mg at 2.26 Å
F ×1 at 0.7164 0.3081 0.6522; neighbours 3 Fe at 2.04–2.23 Å
F ×1 at 0.7899 0.8377 0.1718; neighbours 1 Mg at 2.00 Å, 2 Fe at 2.04–2.21 Å
F ×1 at 0.8099 0.8267 0.4971; neighbours 1 Mg at 1.95 Å, 2 Fe at 2.06–2.14 Å
Volume 219.2 Å³ per formula unit, formation energy -897 kcal/mol

### KCaTbFeO6
Space group F-43m (No. 216), 40 atoms in the conventional cell
Cell: a = 7.891 Å
K ×4 at 0.5000 0.5000 0.5000; neighbours 12 O at 2.79 Å
Ca ×4 at 0.0000 0.0000 0.0000; neighbours 12 O at 2.79 Å
Tb ×4 at 0.2500 0.7500 0.7500; neighbours 6 O at 2.10 Å
Fe ×4 at 0.2500 0.7500 0.2500; neighbours 6 O at 1.85 Å
O ×24 at 0.9838 0.7500 0.7500; neighbours 1 Fe at 1.85 Å, 1 Tb at 2.10 Å, 2 Ca at 2.79 Å, 2 K at 2.79 Å
Volume 122.9 Å³ per formula unit, formation energy -522 kcal/mol
Same arrangement of atoms: SrEuFeNbO6, BaSrEuNbO6, CaTbEuVO6, NaCaYWO6

### K2LiNb6P3O24
Space group P1 (No. 1), 36 atoms in the conventional cell
Cell: a = 8.373 Å, b = 8.375 Å, c = 8.384 Å, α = 104.12 °, β = 104.23 °, γ = 103.73 °
K ×1 at 0.5570 0.8602 0.2443; neighbours 6 O at 2.89–3.22 Å
K ×1 at 0.0644 0.3886 0.6489; neighbours 9 O at 2.82–3.45 Å
Li ×1 at 0.4189 0.4124 0.4165; neighbours 3 O at 1.99–2.01 Å
Nb ×1 at 0.9635 0.8478 0.6444; neighbours 6 O at 1.81–2.11 Å
Nb ×1 at 0.8417 0.6391 0.9578; neighbours 6 O at 1.82–2.10 Å
Nb ×1 at 0.3454 0.1582 0.0307; neighbours 6 O at 1.82–2.23 Å
Nb ×1 at 0.6398 0.9615 0.8440; neighbours 6 O at 1.82–2.08 Å
Nb ×1 at 0.1557 0.0255 0.3416; neighbours 6 O at 1.81–2.25 Å
Nb ×1 at 0.0257 0.3443 0.1562; neighbours 6 O at 1.81–2.24 Å
P ×1 at 0.7252 0.5052 0.2776; neighbours 4 O at 1.52–1.54 Å
P ×1 at 0.4982 0.2747 0.7253; neighbours 4 O at 1.52–1.54 Å
P ×1 at 0.2767 0.7222 0.5024; neighbours 4 O at 1.52–1.54 Å
O ×1 at 0.9825 0.5111 0.0368; neighbours 2 Nb at 1.88–1.96 Å, 1 K at 3.45 Å
O ×1 at 0.8489 0.1610 0.9965; neighbours 2 Nb at 1.81–1.99 Å
O ×1 at 0.9967 0.8506 0.1567; neighbours 2 Nb at 1.81–2.00 Å
O ×1 at 0.8698 0.4215 0.2964; neighbours 1 P at 1.53 Å, 1 Nb at 2.07 Å, 1 K at 3.12 Å
O ×1 at 0.9353 0.6870 0.7940; neighbours 2 Nb at 1.82–2.06 Å, 1 K at 3.06 Å
O ×1 at 0.7087 0.5824 0.1298; neighbours 1 P at 1.52 Å, 1 Nb at 2.10 Å, 1 K at 2.98 Å
O ×1 at 0.7676 0.6548 0.4467; neighbours 1 P at 1.54 Å, 1 Nb at 2.04 Å, 1 K at 3.22 Å
O ×1 at 0.5515 0.3734 0.2509; neighbours 1 P at 1.53 Å, 1 Li at 1.99 Å, 1 Nb at 2.23 Å
O ×1 at 0.8012 0.9418 0.6957; neighbours 2 Nb at 1.81–2.06 Å
O ×1 at 0.5723 0.1248 0.7073; neighbours 1 P at 1.52 Å, 1 Nb at 2.08 Å
O ×1 at 0.6461 0.4446 0.7703; neighbours 1 P at 1.54 Å, 1 Nb at 2.01 Å
O ×1 at 0.6941 0.8013 0.9419; neighbours 2 Nb at 1.82–2.05 Å, 1 K at 3.01 Å
O ×1 at 0.5143 0.0373 0.9890; neighbours 2 Nb at 1.89–1.97 Å, 1 K at 2.89 Å
O ×1 at 0.3227 0.0755 0.2165; neighbours 2 Nb at 1.88–1.97 Å, 1 K at 2.97 Å
O ×1 at 0.3647 0.2526 0.5531; neighbours 1 P at 1.53 Å, 1 Li at 2.01 Å, 1 Nb at 2.25 Å, 1 K at 3.19 Å
O ×1 at 0.4132 0.2896 0.8680; neighbours 1 P at 1.53 Å, 1 Nb at 2.05 Å, 1 K at 3.44 Å
O ×1 at 0.2096 0.3148 0.0764; neighbours 2 Nb at 1.87–1.96 Å
O ×1 at 0.4496 0.7685 0.6480; neighbours 1 P at 1.54 Å, 1 Nb at 2.01 Å
O ×1 at 0.2500 0.5451 0.3748; neighbours 1 P at 1.53 Å, 1 Li at 2.01 Å, 1 Nb at 2.24 Å, 1 K at 3.42 Å
O ×1 at 0.2906 0.8606 0.4120; neighbours 1 P at 1.53 Å, 1 Nb at 2.08 Å, 1 K at 2.92 Å
O ×1 at 0.0710 0.2090 0.3179; neighbours 2 Nb at 1.87–1.99 Å, 1 K at 2.84 Å
O ×1 at 0.1305 0.7080 0.5814; neighbours 1 P at 1.52 Å, 1 Nb at 2.11 Å, 1 K at 2.82 Å
O ×1 at 0.1599 0.9948 0.8557; neighbours 2 Nb at 1.82–1.98 Å
O ×1 at 0.0411 0.9862 0.5147; neighbours 2 Nb at 1.88–1.98 Å, 1 K at 3.22 Å
Volume 524.3 Å³ per formula unit, formation energy -2285 kcal/mol